Relaxed crystal structures (calculated, ±0.7 kcal/mol per atom)

Gd2MnSbO7
Space group Imma (No. 74), 44 atoms in the conventional cell
Cell: a = 7.095 Å, b = 7.406 Å, c = 10.288 Å
Gd ×4 at 0.2500 0.7500 0.7500; neighbours 8 O at 2.20–2.53 Å
Gd ×4 at 0.0000 0.5000 0.0000; neighbours 8 O at 2.24–2.55 Å
Mn ×4 at 0.2500 0.7500 0.2500; neighbours 6 O at 1.95–2.08 Å
Sb ×4 at 0.0000 0.5000 0.5000; neighbours 6 O at 1.96–2.00 Å
O ×4 at 0.5000 0.2500 0.3772; neighbours 4 Gd at 2.20–2.24 Å
O ×4 at 0.5000 0.2500 0.6708; neighbours 2 Mn at 1.95 Å, 2 Gd at 2.55 Å
O ×4 at 0.0000 0.7500 0.5744; neighbours 2 Sb at 2.00 Å, 2 Gd at 2.53 Å
O ×16 at 0.2046 0.5338 0.3748; neighbours 1 Sb at 1.96 Å, 1 Mn at 2.08 Å, 2 Gd at 2.47 Å
Volume 135.1 Å³ per formula unit, formation energy -720 kcal/mol

Gd2MnS4
Space group I-42d (No. 122), 28 atoms in the conventional cell
Cell: a = 8.126 Å, c = 8.526 Å
Gd ×8 at 0.3695 0.7500 0.1250; neighbours 8 S at 2.70–3.08 Å
Mn ×4 at 0.5000 0.0000 0.7500; neighbours 8 S at 2.59–3.13 Å
S ×16 at 0.5689 0.3049 0.8095; neighbours 2 Mn at 2.59–3.13 Å, 4 Gd at 2.70–3.08 Å
Volume 140.8 Å³ per formula unit, formation energy -318 kcal/mol

Na5GdMo4O16
Space group I4_1/a (No. 88), 104 atoms in the conventional cell, origin choice 2
Cell: a = 11.385 Å, c = 11.354 Å
Na ×16 at 0.7962 0.3710 0.4068; neighbours 6 O at 2.29–2.50 Å
Na ×4 at 0.5000 0.2500 0.3750; neighbours 4 O at 2.42 Å
Gd ×4 at 0.0000 0.2500 0.6250; neighbours 8 O at 2.38 Å
Mo ×16 at 0.5943 0.9311 0.8613; neighbours 4 O at 1.74–1.80 Å
O ×16 at 0.7161 0.9294 0.7686; neighbours 1 Mo at 1.74 Å, 2 Na at 2.29–2.43 Å
O ×16 at 0.1134 0.8107 0.5407; neighbours 1 Mo at 1.78 Å, 1 Gd at 2.38 Å, 1 Na at 2.39 Å
O ×16 at 0.5300 0.1018 0.2253; neighbours 1 Mo at 1.76 Å, 3 Na at 2.39–2.50 Å
O ×16 at 0.0841 0.0690 0.5621; neighbours 1 Mo at 1.80 Å, 1 Na at 2.33 Å, 1 Gd at 2.38 Å
Volume 367.9 Å³ per formula unit, formation energy -1410 kcal/mol

Gd6Mo10O39
Space group C2/c (No. 15), 220 atoms in the conventional cell
Cell: a = 12.192 Å, b = 19.574 Å, c = 13.696 Å, β = 101.32 °
Gd ×8 at 0.4120 0.0590 0.9169; neighbours 7 O at 2.22–2.44 Å
Gd ×8 at 0.3745 0.3445 0.8542; neighbours 8 O at 2.27–2.53 Å
Gd ×8 at 0.5863 0.6489 0.5849; neighbours 8 O at 2.28–2.50 Å
Mo ×8 at 0.6841 0.9998 0.8611; neighbours 4 O at 1.73–1.81 Å
Mo ×8 at 0.9066 0.9797 0.6391; neighbours 5 O at 1.74–2.62 Å
Mo ×8 at 0.3975 0.2161 0.6388; neighbours 5 O at 1.74–2.73 Å
Mo ×8 at 0.1949 0.1916 0.8817; neighbours 4 O at 1.75–1.81 Å
Mo ×8 at 0.5872 0.8447 0.6616; neighbours 4 O at 1.73–1.88 Å
O ×8 at 0.2199 0.0654 0.6099; neighbours 1 Mo at 1.73 Å, 1 Gd at 2.28 Å
O ×8 at 0.7495 0.9217 0.8907; neighbours 1 Mo at 1.74 Å, 1 Gd at 2.27 Å
O ×8 at 0.3750 0.0046 0.7669; neighbours 1 Mo at 1.76 Å, 1 Gd at 2.28 Å
O ×8 at 0.4237 0.0007 0.5652; neighbours 1 Mo at 1.81 Å, 2 Gd at 2.28–2.32 Å
O ×8 at 0.5135 0.5537 0.8599; neighbours 1 Mo at 1.74 Å, 1 Gd at 2.43 Å
O ×8 at 0.2302 0.0058 0.9146; neighbours 1 Mo at 1.76 Å, 1 Gd at 2.44 Å
O ×8 at 0.8970 0.9449 0.7582; neighbours 2 Mo at 1.79–2.62 Å, 1 Gd at 2.41 Å
O ×8 at 0.4578 0.4145 0.5652; neighbours 1 Mo at 1.81 Å, 2 Gd at 2.37–2.53 Å
O ×8 at 0.4647 0.1362 0.6466; neighbours 1 Mo at 1.76 Å, 1 Gd at 2.41 Å
O ×8 at 0.2586 0.2020 0.5814; neighbours 1 Mo at 1.74 Å, 1 Gd at 2.35 Å
O ×8 at 0.3928 0.2487 0.7600; neighbours 2 Mo at 1.79–2.73 Å, 1 Gd at 2.31 Å
O ×8 at 0.4555 0.2790 0.5681; neighbours 1 Mo at 1.80 Å, 2 Gd at 2.49 Å
O ×8 at 0.6425 0.6562 0.7646; neighbours 1 Mo at 1.75 Å, 1 Gd at 2.43 Å
O ×8 at 0.7119 0.7802 0.8728; neighbours 1 Mo at 1.75 Å, 1 Gd at 2.40 Å
O ×8 at 0.3285 0.1585 0.9278; neighbours 1 Mo at 1.75 Å, 1 Gd at 2.22 Å
O ×8 at 0.6072 0.6694 0.9690; neighbours 1 Mo at 1.81 Å, 2 Gd at 2.36–2.40 Å
O ×8 at 0.5466 0.8892 0.5514; neighbours 1 Mo at 1.73 Å, 1 Gd at 2.43 Å
O ×8 at 0.5528 0.7593 0.6399; neighbours 1 Mo at 1.74 Å, 1 Gd at 2.35 Å
O ×8 at 0.7306 0.8530 0.7006; neighbours 1 Mo at 1.73 Å, 1 Gd at 2.47 Å
O ×4 at 0.5000 0.8782 0.7500; neighbours 2 Mo at 1.88 Å
Volume 801.3 Å³ per formula unit, formation energy -3251 kcal/mol

Gd3MoO7
Space group P2_12_12_1 (No. 19), 44 atoms in the conventional cell
Cell: a = 7.390 Å, b = 7.453 Å, c = 10.499 Å
Gd ×4 at 0.5307 0.0112 0.2427; neighbours 7 O at 2.31–2.66 Å
Gd ×4 at 0.7858 0.7565 0.4652; neighbours 8 O at 2.26–2.96 Å
Gd ×4 at 0.8061 0.7462 0.0169; neighbours 7 O at 2.21–2.48 Å
Mo ×4 at 0.0040 0.0008 0.2505; neighbours 6 O at 1.84–2.10 Å
O ×4 at 0.9138 0.7469 0.2406; neighbours 2 Mo at 1.93–2.01 Å, 2 Gd at 2.48–2.54 Å
O ×4 at 0.7181 0.9602 0.8714; neighbours 1 Mo at 2.10 Å, 3 Gd at 2.30–2.33 Å
O ×4 at 0.3748 0.0554 0.8987; neighbours 1 Mo at 1.84 Å, 3 Gd at 2.39–2.96 Å
O ×4 at 0.6766 0.9619 0.6219; neighbours 1 Mo at 1.92 Å, 3 Gd at 2.39–2.52 Å
O ×4 at 0.2896 0.0306 0.6320; neighbours 1 Mo at 1.98 Å, 3 Gd at 2.35–2.66 Å
O ×4 at 0.5426 0.7454 0.1169; neighbours 4 Gd at 2.21–2.38 Å
O ×4 at 0.4998 0.7680 0.3821; neighbours 4 Gd at 2.26–2.34 Å
Volume 144.6 Å³ per formula unit, formation energy -839 kcal/mol

RbGdMo2O8
Space group Pbcn (No. 60), 48 atoms in the conventional cell
Cell: a = 5.104 Å, b = 18.857 Å, c = 8.020 Å
Rb ×4 at 0.5000 0.2285 0.2500; neighbours 10 O at 2.80–3.69 Å
Gd ×4 at 0.5000 0.9945 0.2500; neighbours 8 O at 2.31–2.52 Å
Mo ×8 at 0.5217 0.5985 0.0148; neighbours 5 O at 1.72–2.73 Å
O ×8 at 0.6047 0.6830 0.4777; neighbours 1 Mo at 1.72 Å, 3 Rb at 2.80–3.69 Å
O ×8 at 0.7723 0.9024 0.3384; neighbours 1 Mo at 1.76 Å, 1 Gd at 2.33 Å, 1 Rb at 3.55 Å
O ×8 at 0.7523 0.9661 0.0032; neighbours 1 Mo at 1.84 Å, 2 Gd at 2.42–2.52 Å
O ×8 at 0.7394 0.5910 0.1881; neighbours 2 Mo at 1.79–2.73 Å, 1 Gd at 2.31 Å, 1 Rb at 2.96 Å
Volume 193.0 Å³ per formula unit, formation energy -706 kcal/mol

Sr2GdMoO6
Space group P2_1/c (No. 14), 20 atoms in the conventional cell
Cell: a = 5.762 Å, b = 5.853 Å, c = 10.031 Å, β = 124.40 °
Sr ×4 at 0.7422 0.4582 0.7479; neighbours 10 O at 2.49–3.35 Å
Gd ×2 at 0.0000 0.5000 0.5000; neighbours 6 O at 2.24–2.30 Å
Mo ×2 at 0.5000 0.0000 0.5000; neighbours 6 O at 1.92–2.00 Å
O ×4 at 0.2657 0.1825 0.5372; neighbours 1 Mo at 1.92 Å, 1 Gd at 2.30 Å, 3 Sr at 2.55–2.88 Å
O ×4 at 0.6439 0.2183 0.9560; neighbours 1 Mo at 2.00 Å, 1 Gd at 2.24 Å, 3 Sr at 2.51–2.84 Å
O ×4 at 0.8134 0.0240 0.7342; neighbours 1 Mo at 2.00 Å, 1 Gd at 2.25 Å, 4 Sr at 2.49–3.35 Å
Volume 139.6 Å³ per formula unit, formation energy -697 kcal/mol

TlGdMo2O8
Space group Pbcn (No. 60), 48 atoms in the conventional cell
Cell: a = 5.105 Å, b = 18.588 Å, c = 7.985 Å
Gd ×4 at 0.5000 0.4937 0.2500; neighbours 8 O at 2.31–2.52 Å
Tl ×4 at 0.5000 0.7290 0.2500; neighbours 6 O at 2.76–2.90 Å
Mo ×8 at 0.5196 0.1000 0.0185; neighbours 5 O at 1.72–2.66 Å
O ×8 at 0.6082 0.1857 0.4756; neighbours 1 Mo at 1.72 Å, 2 Tl at 2.76–2.81 Å
O ×8 at 0.7743 0.4007 0.3419; neighbours 1 Mo at 1.76 Å, 1 Gd at 2.34 Å
O ×8 at 0.7520 0.4659 0.0046; neighbours 1 Mo at 1.84 Å, 2 Gd at 2.40–2.52 Å
O ×8 at 0.7395 0.0923 0.1927; neighbours 2 Mo at 1.79–2.66 Å, 1 Gd at 2.31 Å, 1 Tl at 2.90 Å
Volume 189.4 Å³ per formula unit, formation energy -647 kcal/mol

* * *

Relaxed crystal structure (±1.2 kcal/mol per atom)

### GdN
Space group Fm-3m (No. 225), 8 atoms in the conventional cell
Cell: a = 4.956 Å
Gd ×4 at 0.0000 0.5000 0.0000
N ×4 at 0.0000 0.0000 0.0000
Volume 30.4 Å³ per formula unit, formation energy -81 kcal/mol
Same arrangement of atoms: MgSe, PmN, CeN, SmS